Relaxed crystal structures (computed, machine-learned potential, ±0.7 kcal/mol per atom)

Ag2MgMn2O6
Space group R-3 (No. 148), 33 atoms in the conventional cell
Cell: a = 5.001 Å, c = 17.282 Å
Mg ×3 at 0.6667 0.3333 0.3333; neighbours 6 O at 2.04 Å
Mn ×6 at 0.3333 0.6667 0.0039; neighbours 6 O at 1.90–1.93 Å
Ag ×6 at 0.0000 0.0000 0.1642; neighbours 6 O at 2.49–2.54 Å
O ×18 at 0.9941 0.6434 0.0588; neighbours 2 Mn at 1.90–1.93 Å, 1 Mg at 2.04 Å, 2 Ag at 2.49–2.54 Å
Volume 124.8 Å³ per formula unit, formation energy -408 kcal/mol

Ag4MgMn4O16
Space group P1 (No. 1), 25 atoms in the conventional cell
Cell: a = 5.921 Å, b = 7.118 Å, c = 8.157 Å, α = 92.51 °, β = 95.26 °, γ = 99.58 °
Mg ×1 at 0.2642 0.0140 0.8912; neighbours 6 O at 1.99–2.24 Å
Mn ×1 at 0.2399 0.8177 0.2909; neighbours 4 O at 1.61–1.66 Å
Mn ×1 at 0.6431 0.3161 0.1767; neighbours 4 O at 1.63–1.68 Å
Mn ×1 at 0.3168 0.6519 0.7809; neighbours 4 O at 1.61–1.70 Å
Mn ×1 at 0.7751 0.1435 0.6990; neighbours 4 O at 1.60–1.65 Å
Ag ×1 at 0.7619 0.8361 0.0988; neighbours 5 O at 2.18–2.47 Å
Ag ×1 at 0.2635 0.3009 0.4956; neighbours 5 O at 2.22–2.69 Å
Ag ×1 at 0.8098 0.6378 0.5441; neighbours 6 O at 2.29–2.46 Å
Ag ×1 at 0.1432 0.3886 0.1480; neighbours 5 O at 2.27–2.65 Å
O ×1 at 0.1380 0.8529 0.1010; neighbours 1 Mn at 1.66 Å, 1 Ag at 2.21 Å, 1 Mg at 2.22 Å
O ×1 at 0.5060 0.7953 0.2907; neighbours 1 Mn at 1.61 Å, 1 Ag at 2.27 Å
O ×1 at 0.7418 0.9608 0.5729; neighbours 1 Mn at 1.60 Å, 1 Ag at 2.40 Å
O ×1 at 0.7376 0.4864 0.0607; neighbours 1 Mn at 1.63 Å, 2 Ag at 2.47–2.65 Å
O ×1 at 0.2265 0.4799 0.8928; neighbours 1 Mn at 1.61 Å, 1 Ag at 2.28 Å
O ×1 at 0.5221 0.1818 0.7463; neighbours 1 Mn at 1.64 Å, 1 Mg at 2.24 Å, 1 Ag at 2.69 Å
O ×1 at 0.2123 0.9923 0.4171; neighbours 1 Mn at 1.62 Å, 1 Ag at 2.22 Å
O ×1 at 0.9060 0.3239 0.6088; neighbours 1 Mn at 1.63 Å, 2 Ag at 2.41–2.46 Å
O ×1 at 0.4944 0.8316 0.8948; neighbours 1 Mn at 1.70 Å, 1 Mg at 2.03 Å, 1 Ag at 2.18 Å
O ×1 at 0.9459 0.1097 0.8618; neighbours 1 Mn at 1.65 Å, 1 Mg at 2.11 Å
O ×1 at 0.3931 0.1924 0.0851; neighbours 1 Mn at 1.68 Å, 1 Mg at 1.99 Å, 1 Ag at 2.27 Å
O ×1 at 0.1085 0.7828 0.7301; neighbours 1 Mn at 1.70 Å, 1 Mg at 2.09 Å, 1 Ag at 2.29 Å
O ×1 at 0.8236 0.1666 0.2140; neighbours 1 Mn at 1.65 Å, 2 Ag at 2.37–2.45 Å
O ×1 at 0.4377 0.5895 0.6190; neighbours 1 Mn at 1.64 Å, 2 Ag at 2.29–2.31 Å
O ×1 at 0.0926 0.6188 0.3478; neighbours 1 Mn at 1.64 Å, 2 Ag at 2.33–2.44 Å
O ×1 at 0.5799 0.4083 0.3539; neighbours 1 Mn at 1.66 Å, 2 Ag at 2.33–2.36 Å
Volume 337.0 Å³ per formula unit, formation energy -572 kcal/mol

Ag4MgMn4O16
Space group P1 (No. 1), 25 atoms in the conventional cell
Cell: a = 5.845 Å, b = 6.526 Å, c = 9.100 Å, α = 87.81 °, β = 85.07 °, γ = 86.28 °
Mg ×1 at 0.4988 0.1724 0.8843; neighbours 5 O at 2.00–2.08 Å
Mn ×1 at 0.2048 0.1713 0.6697; neighbours 4 O at 1.61–1.72 Å
Mn ×1 at 0.7086 0.6623 0.8095; neighbours 4 O at 1.61–1.71 Å
Mn ×1 at 0.2993 0.3033 0.2264; neighbours 4 O at 1.60–1.65 Å
Mn ×1 at 0.7416 0.8300 0.2816; neighbours 4 O at 1.60–1.64 Å
Ag ×1 at 0.8884 0.2632 0.0454; neighbours 5 O at 2.30–2.54 Å
Ag ×1 at 0.2544 0.6694 0.4913; neighbours 6 O at 2.19–2.68 Å
Ag ×1 at 0.7511 0.3354 0.4849; neighbours 7 O at 2.30–2.74 Å
Ag ×1 at 0.2231 0.7906 0.0044; neighbours 6 O at 2.24–2.75 Å
O ×1 at 0.1600 0.1533 0.8589; neighbours 1 Mn at 1.72 Å, 1 Mg at 2.03 Å, 2 Ag at 2.32–2.69 Å
O ×1 at 0.4904 0.1992 0.6626; neighbours 1 Mn at 1.69 Å, 1 Mg at 2.02 Å, 1 Ag at 2.32 Å
O ×1 at 0.7026 0.0040 0.4028; neighbours 1 Mn at 1.60 Å, 1 Ag at 2.36 Å
O ×1 at 0.6276 0.4452 0.9070; neighbours 1 Mn at 1.71 Å, 1 Mg at 2.00 Å, 1 Ag at 2.30 Å
O ×1 at 0.1642 0.4788 0.1288; neighbours 1 Mn at 1.63 Å, 2 Ag at 2.32–2.40 Å
O ×1 at 0.4933 0.7687 0.2382; neighbours 1 Mn at 1.61 Å, 2 Ag at 2.67–2.75 Å
O ×1 at 0.1498 0.9614 0.5959; neighbours 1 Mn at 1.61 Å, 1 Ag at 2.19 Å
O ×1 at 0.8806 0.6294 0.3514; neighbours 1 Mn at 1.63 Å, 2 Ag at 2.36–2.65 Å
O ×1 at 0.4774 0.1653 0.1136; neighbours 1 Mn at 1.65 Å, 1 Mg at 2.08 Å, 1 Ag at 2.54 Å
O ×1 at 0.8951 0.9145 0.1346; neighbours 1 Mn at 1.64 Å, 2 Ag at 2.28–2.39 Å
O ×1 at 0.5670 0.8661 0.8959; neighbours 1 Mn at 1.70 Å, 1 Mg at 2.01 Å, 1 Ag at 2.24 Å
O ×1 at 0.1152 0.1611 0.3129; neighbours 1 Mn at 1.60 Å, 1 Ag at 2.74 Å
O ×1 at 0.9804 0.6807 0.8197; neighbours 1 Mn at 1.61 Å, 1 Ag at 2.45 Å
O ×1 at 0.4389 0.4080 0.3479; neighbours 1 Mn at 1.63 Å, 2 Ag at 2.31–2.34 Å
O ×1 at 0.0765 0.3793 0.6017; neighbours 1 Mn at 1.63 Å, 2 Ag at 2.30–2.37 Å
O ×1 at 0.6274 0.6523 0.6447; neighbours 1 Mn at 1.62 Å, 2 Ag at 2.60–2.68 Å
Volume 344.9 Å³ per formula unit, formation energy -563 kcal/mol

Ag4MgMn4O16
Space group P1 (No. 1), 25 atoms in the conventional cell
Cell: a = 5.397 Å, b = 7.893 Å, c = 7.914 Å, α = 86.53 °, β = 88.93 °, γ = 87.56 °
Mg ×1 at 0.6985 0.5375 0.7822; neighbours 5 O at 2.01–2.05 Å
Mn ×1 at 0.7711 0.8704 0.6923; neighbours 4 O at 1.60–1.72 Å
Mn ×1 at 0.2354 0.3347 0.8195; neighbours 4 O at 1.61–1.72 Å
Mn ×1 at 0.7648 0.6620 0.1912; neighbours 4 O at 1.62–1.64 Å
Mn ×1 at 0.2330 0.1430 0.3103; neighbours 4 O at 1.61–1.64 Å
Ag ×1 at 0.2588 0.8535 0.9755; neighbours 6 O at 2.26–2.52 Å
Ag ×1 at 0.7048 0.2833 0.5028; neighbours 6 O at 2.27–2.53 Å
Ag ×1 at 0.2762 0.6773 0.4893; neighbours 6 O at 2.23–2.68 Å
Ag ×1 at 0.7319 0.1757 0.0095; neighbours 5 O at 2.26–2.46 Å
O ×1 at 0.8995 0.9579 0.8475; neighbours 1 Mn at 1.63 Å, 2 Ag at 2.30–2.35 Å
O ×1 at 0.5104 0.7684 0.7634; neighbours 1 Mn at 1.72 Å, 1 Mg at 2.05 Å, 2 Ag at 2.26–2.68 Å
O ×1 at 0.2471 0.9926 0.4567; neighbours 1 Mn at 1.61 Å, 1 Ag at 2.48 Å
O ×1 at 0.2528 0.4509 0.9784; neighbours 1 Mn at 1.61 Å
O ×1 at 0.7485 0.5317 0.0376; neighbours 1 Mn at 1.64 Å, 1 Mg at 2.04 Å
O ×1 at 0.5140 0.1974 0.2542; neighbours 1 Mn at 1.64 Å, 2 Ag at 2.26–2.38 Å
O ×1 at 0.7240 0.9850 0.5204; neighbours 1 Mn at 1.60 Å, 1 Ag at 2.35 Å
O ×1 at 0.0838 0.3087 0.3777; neighbours 1 Mn at 1.62 Å, 1 Ag at 2.27 Å
O ×1 at 0.6127 0.8373 0.1382; neighbours 1 Mn at 1.62 Å, 1 Ag at 2.32 Å
O ×1 at 0.0916 0.0758 0.1488; neighbours 1 Mn at 1.63 Å, 2 Ag at 2.33–2.43 Å
O ×1 at 0.3608 0.1444 0.8532; neighbours 1 Mn at 1.63 Å, 2 Ag at 2.40–2.52 Å
O ×1 at 0.0531 0.7027 0.2210; neighbours 1 Mn at 1.63 Å, 2 Ag at 2.45–2.49 Å
O ×1 at 0.9290 0.3303 0.7675; neighbours 1 Mn at 1.71 Å, 1 Mg at 2.02 Å, 2 Ag at 2.46–2.49 Å
O ×1 at 0.6399 0.5787 0.3635; neighbours 1 Mn at 1.63 Å, 2 Ag at 2.31–2.53 Å
O ×1 at 0.9378 0.6885 0.6547; neighbours 1 Mn at 1.70 Å, 1 Mg at 2.01 Å, 1 Ag at 2.23 Å
O ×1 at 0.4185 0.4307 0.6649; neighbours 1 Mn at 1.72 Å, 1 Mg at 2.03 Å, 2 Ag at 2.31–2.43 Å
Volume 336.2 Å³ per formula unit, formation energy -577 kcal/mol